## Crystal structures (calculated, from a machine-learned potential, ±1.2 kcal/mol per atom)

Tl3Al13S21
Space group Cm (No. 8), 148 atoms in the conventional cell
Cell: a = 25.089 Å, b = 14.821 Å, c = 9.212 Å, β = 103.81 °
Al ×4 at 0.9110 0.7350 0.2996; neighbours 4 S at 2.17–2.29 Å
Al ×4 at 0.9693 0.7464 0.9646; neighbours 4 S at 2.20–2.32 Å
Al ×4 at 0.8375 0.6280 0.9456; neighbours 4 S at 2.18–2.29 Å
Al ×4 at 0.9808 0.1204 0.6316; neighbours 4 S at 2.20–2.33 Å
Al ×4 at 0.7785 0.6264 0.2872; neighbours 4 S at 2.18–2.29 Å
Al ×2 at 0.9075 0.5000 0.2878; neighbours 4 S at 2.19–2.30 Å
Al ×4 at 0.8492 0.2497 0.6317; neighbours 4 S at 2.20–2.33 Å
Al ×4 at 0.2151 0.7348 0.9622; neighbours 4 S at 2.18–2.31 Å
Al ×2 at 0.2147 0.5000 0.9605; neighbours 4 S at 2.21–2.30 Å
Al ×4 at 0.0302 0.1234 0.2865; neighbours 4 S at 2.21–2.29 Å
Al ×4 at 0.1598 0.7465 0.2971; neighbours 4 S at 2.19–2.31 Å
Al ×4 at 0.0975 0.7501 0.6301; neighbours 4 S at 2.19–2.31 Å
Al ×4 at 0.2263 0.6264 0.6218; neighbours 4 S at 2.21–2.29 Å
Al ×4 at 0.0850 0.6241 0.9390; neighbours 4 S at 2.20–2.31 Å
Tl ×2 at 0.3180 0.5000 0.4046; neighbours 5 S at 3.19–3.46 Å
Tl ×2 at 0.3886 0.5000 0.9642; neighbours 5 S at 3.10–3.37 Å
Tl ×2 at 0.9520 0.5000 0.7217; neighbours 6 S at 3.35–3.57 Å
Tl ×2 at 0.0808 0.5000 0.3813; neighbours 7 S at 3.39–3.54 Å
Tl ×2 at 0.6803 0.5000 0.6186; neighbours 5 S at 3.05–3.52 Å
Tl ×2 at 0.6115 0.5000 0.0362; neighbours 5 S at 3.21–3.46 Å
S ×4 at 0.0710 0.1202 0.7065; neighbours 2 Al at 2.20 Å, 2 Tl at 3.46–3.52 Å
S ×4 at 0.2662 0.6184 0.0445; neighbours 2 Al at 2.18–2.21 Å
S ×2 at 0.8845 0.5000 0.0334; neighbours 3 Al at 2.28 Å
S ×4 at 0.8305 0.7494 0.3715; neighbours 3 Al at 2.27–2.33 Å
S ×4 at 0.8881 0.7492 0.0445; neighbours 3 Al at 2.26–2.32 Å
S ×4 at 0.0670 0.6211 0.6929; neighbours 2 Al at 2.19–2.20 Å, 2 Tl at 3.46 Å
S ×4 at 0.9427 0.2470 0.7079; neighbours 3 Al at 2.28–2.30 Å
S ×4 at 0.8218 0.6199 0.7029; neighbours 2 Al at 2.18–2.20 Å
S ×2 at 0.8275 0.5000 0.3685; neighbours 3 Al at 2.27–2.30 Å
S ×4 at 0.3171 0.6202 0.6918; neighbours 2 Al at 2.20 Å, 2 Tl at 3.19–3.25 Å
S ×2 at 0.4373 0.5000 0.6853; neighbours 2 Al at 2.21 Å, 2 Tl at 3.10–3.46 Å
S ×4 at 0.1360 0.7484 0.0388; neighbours 3 Al at 2.27–2.31 Å
S ×4 at 0.7590 0.6297 0.0313; neighbours 3 Al at 2.29–2.31 Å
S ×4 at 0.0058 0.1211 0.0396; neighbours 2 Al at 2.21 Å, 2 Tl at 3.21–3.37 Å
S ×2 at 0.1905 0.5000 0.7048; neighbours 3 Al at 2.29 Å, 1 Tl at 3.54 Å
S ×4 at 0.1921 0.2467 0.7092; neighbours 3 Al at 2.28–2.31 Å
S ×4 at 0.0792 0.2501 0.3718; neighbours 3 Al at 2.28–2.31 Å
S ×4 at 0.0111 0.6173 0.0294; neighbours 2 Al at 2.20 Å, 1 Tl at 3.35 Å
S ×2 at 0.1348 0.5000 0.0402; neighbours 3 Al at 2.29 Å
S ×4 at 0.9579 0.6152 0.3851; neighbours 2 Al at 2.17–2.19 Å, 2 Tl at 3.53–3.57 Å
S ×4 at 0.7007 0.6211 0.3537; neighbours 2 Al at 2.18–2.22 Å, 1 Tl at 3.17 Å
S ×4 at 0.9520 0.1304 0.3727; neighbours 3 Al at 2.27–2.33 Å
S ×4 at 0.1967 0.6163 0.3766; neighbours 2 Al at 2.19–2.21 Å, 2 Tl at 3.39–3.45 Å
S ×2 at 0.5793 0.5000 0.3566; neighbours 2 Al at 2.21 Å, 2 Tl at 3.05–3.24 Å
Volume 831.6 Å³ per formula unit, formation energy -1054 kcal/mol

---

Hf4NiP
Space group P4/mcc (No. 124), 12 atoms in the conventional cell
Cell: a = 6.370 Å, c = 5.231 Å
Hf ×8 at 0.1588 0.6613 0.5000; neighbours 2 Ni at 2.72 Å, 2 P at 2.74 Å, 11 Hf at 2.88–3.40 Å
Ni ×2 at 0.0000 0.0000 0.2500; neighbours 2 Ni at 2.62 Å, 8 Hf at 2.72 Å
P ×2 at 0.5000 0.5000 0.2500; neighbours 8 Hf at 2.74 Å
Volume 106.1 Å³ per formula unit, formation energy -95 kcal/mol

---

Li3Ni2O2F3
Space group I4/mmm (No. 139), 20 atoms in the conventional cell
Cell: a = 2.892 Å, c = 20.345 Å
Li ×2 at 0.0000 0.0000 0.0000; neighbours 6 F at 1.94–2.04 Å
Li ×4 at 0.5000 0.5000 0.0974; neighbours 5 F at 1.98–2.05 Å, 1 O at 2.05 Å
Ni ×4 at 0.0000 0.0000 0.8002; neighbours 5 O at 2.05–2.08 Å, 1 F at 2.13 Å
O ×4 at 0.5000 0.5000 0.8019; neighbours 5 Ni at 2.05–2.08 Å, 1 Li at 2.05 Å
F ×2 at 0.5000 0.5000 0.0000; neighbours 6 Li at 1.98–2.04 Å
F ×4 at 0.0000 0.0000 0.0951; neighbours 5 Li at 1.94–2.05 Å, 1 Ni at 2.13 Å
Volume 85.1 Å³ per formula unit, formation energy -547 kcal/mol

---

Ca10V6O25
Space group P1 (No. 1), 41 atoms in the conventional cell
Cell: a = 6.988 Å, b = 9.550 Å, c = 9.646 Å, α = 118.96 °, β = 91.05 °, γ = 91.10 °
Ca ×1 at 0.7275 0.2496 0.0156; neighbours 7 O at 2.28–2.68 Å
Ca ×1 at 0.2705 0.7866 0.9982; neighbours 7 O at 2.18–2.84 Å
Ca ×1 at 0.7530 0.7340 0.7239; neighbours 7 O at 2.31–2.66 Å
Ca ×1 at 0.2723 0.2237 0.2283; neighbours 8 O at 2.17–2.88 Å
Ca ×1 at 0.7698 0.9869 0.2840; neighbours 6 O at 2.29–3.00 Å
Ca ×1 at 0.2294 0.0018 0.7698; neighbours 7 O at 2.16–2.71 Å
Ca ×1 at 0.0090 0.6564 0.3426; neighbours 8 O at 2.29–2.85 Å
Ca ×1 at 0.0045 0.3578 0.6639; neighbours 8 O at 2.28–2.83 Å
Ca ×1 at 0.5054 0.6541 0.2966; neighbours 8 O at 2.36–2.99 Å
Ca ×1 at 0.4941 0.3422 0.7053; neighbours 8 O at 2.29–2.99 Å
V ×1 at 0.2662 0.9811 0.3721; neighbours 4 O at 1.70–1.73 Å
V ×1 at 0.7369 0.0195 0.6467; neighbours 4 O at 1.70–1.73 Å
V ×1 at 0.2220 0.4016 0.0267; neighbours 4 O at 1.70–1.72 Å
V ×1 at 0.7788 0.6109 0.9736; neighbours 4 O at 1.69–1.73 Å
V ×1 at 0.2675 0.6234 0.5948; neighbours 4 O at 1.68–1.72 Å
V ×1 at 0.7624 0.3607 0.3862; neighbours 4 O at 1.68–1.74 Å
O ×1 at 0.9848 0.2987 0.3892; neighbours 1 V at 1.68 Å, 3 Ca at 2.43–3.00 Å
O ×1 at 0.0498 0.7102 0.6155; neighbours 1 V at 1.71 Å, 3 Ca at 2.31–2.71 Å
O ×1 at 0.8760 0.0281 0.8003; neighbours 1 V at 1.72 Å, 3 Ca at 2.40–2.66 Å
O ×1 at 0.0902 0.9546 0.2364; neighbours 1 V at 1.70 Å, 3 Ca at 2.29–2.88 Å
O ×1 at 0.9538 0.6708 0.8914; neighbours 1 V at 1.70 Å, 3 Ca at 2.42–2.76 Å
O ×1 at 0.0500 0.3334 0.1029; neighbours 1 V at 1.70 Å, 3 Ca at 2.37–2.85 Å
O ×1 at 0.7004 0.4494 0.5838; neighbours 1 V at 1.74 Å, 3 Ca at 2.38–2.56 Å
O ×1 at 0.3016 0.5238 0.3933; neighbours 1 V at 1.72 Å, 3 Ca at 2.36–2.59 Å
O ×1 at 0.8179 0.1247 0.5544; neighbours 1 V at 1.73 Å, 3 Ca at 2.30–2.99 Å
O ×1 at 0.2062 0.8877 0.4788; neighbours 1 V at 1.71 Å, 3 Ca at 2.35–2.99 Å
O ×1 at 0.7744 0.4039 0.8817; neighbours 1 V at 1.73 Å, 3 Ca at 2.41–2.54 Å
O ×1 at 0.2121 0.6066 0.1192; neighbours 1 V at 1.72 Å, 3 Ca at 2.46–2.53 Å
O ×1 at 0.5324 0.1067 0.7369; neighbours 1 V at 1.70 Å, 3 Ca at 2.42–2.68 Å
O ×1 at 0.4620 0.8874 0.2621; neighbours 1 V at 1.73 Å, 3 Ca at 2.30–2.58 Å
O ×1 at 0.5760 0.6640 0.9155; neighbours 1 V at 1.69 Å, 3 Ca at 2.41–2.78 Å
O ×1 at 0.4407 0.3702 0.0862; neighbours 1 V at 1.71 Å, 3 Ca at 2.28–2.66 Å
O ×1 at 0.6319 0.1928 0.2517; neighbours 1 V at 1.72 Å, 3 Ca at 2.35–2.68 Å
O ×1 at 0.4341 0.7723 0.6853; neighbours 1 V at 1.68 Å, 2 Ca at 2.32–2.44 Å
O ×1 at 0.7164 0.8224 0.5084; neighbours 1 V at 1.70 Å, 3 Ca at 2.36–2.65 Å
O ×1 at 0.3124 0.1815 0.4807; neighbours 1 V at 1.70 Å, 3 Ca at 2.29–2.83 Å
O ×1 at 0.7899 0.7014 0.1772; neighbours 1 V at 1.72 Å, 3 Ca at 2.38–2.46 Å
O ×1 at 0.2080 0.3032 0.8230; neighbours 1 V at 1.72 Å, 3 Ca at 2.32–2.67 Å
O ×1 at 0.7529 0.4891 0.3106; neighbours 1 V at 1.70 Å, 3 Ca at 2.29–2.65 Å
O ×1 at 0.2695 0.5135 0.6912; neighbours 1 V at 1.71 Å, 3 Ca at 2.28–2.84 Å
O ×1 at 0.2873 0.0134 0.9961; neighbours 3 Ca at 2.16 Å
Volume 562.9 Å³ per formula unit, formation energy -2870 kcal/mol

---

YIr2Si2
Space group I4/mmm (No. 139), 10 atoms in the conventional cell
Cell: a = 4.122 Å, c = 9.917 Å
Y ×2 at 0.0000 0.0000 0.0000; neighbours 10 Ir at 3.19–3.67 Å, 8 Si at 3.22 Å, 4 Y at 4.12 Å
Si ×4 at 0.0000 0.5000 0.2500; neighbours 4 Ir at 2.38 Å, 4 Y at 3.22 Å
Ir ×4 at 0.5000 0.5000 0.1296; neighbours 4 Si at 2.38 Å, 1 Ir at 2.57 Å, 5 Y at 3.19–3.67 Å
Volume 84.3 Å³ per formula unit, formation energy -97 kcal/mol

---

V3Mn
Space group Fm-3m (No. 225), 16 atoms in the conventional cell
Cell: a = 5.887 Å
Mn ×4 at 0.0000 0.0000 0.0000; neighbours 14 V at 2.55–2.94 Å
V ×8 at 0.7500 0.2500 0.7500; neighbours 10 V at 2.55–2.94 Å, 4 Mn at 2.55 Å
V ×4 at 0.5000 0.5000 0.5000; neighbours 8 V at 2.55 Å, 6 Mn at 2.94 Å
Volume 51.0 Å³ per formula unit, formation energy -11 kcal/mol

---

TlBa2Cu2NdO7
Space group Pmm2 (No. 25), 13 atoms in the conventional cell
Cell: a = 3.868 Å, b = 12.488 Å, c = 3.898 Å
Ba ×2 at 0.0000 0.2936 0.5020; neighbours 9 O at 2.61–2.93 Å
Nd ×1 at 0.0000 0.0000 0.5029; neighbours 8 O at 2.45 Å
Tl ×1 at 0.5000 0.5000 0.0688; neighbours 4 O at 2.09–2.31 Å
Cu ×2 at 0.5000 0.1344 0.0024; neighbours 4 O at 1.94 Å
O ×2 at 0.0000 0.1193 0.0035; neighbours 2 Cu at 1.94 Å, 2 Nd at 2.45 Å, 2 Ba at 2.92 Å
O ×2 at 0.5000 0.1200 0.5024; neighbours 2 Cu at 1.96 Å, 2 Nd at 2.45 Å, 2 Ba at 2.91 Å
O ×2 at 0.5000 0.3348 0.9838; neighbours 1 Tl at 2.09 Å, 4 Ba at 2.74–2.84 Å
O ×1 at 0.0000 0.5000 0.3919; neighbours 2 Tl at 2.31 Å, 2 Ba at 2.61 Å
Volume 188.3 Å³ per formula unit, formation energy -638 kcal/mol

---

Rb3HoO3
Space group C2/m (No. 12), 28 atoms in the conventional cell
Cell: a = 7.651 Å, b = 12.153 Å, c = 7.124 Å, β = 98.74 °
Rb ×4 at 0.1391 0.5000 0.3612; neighbours 5 O at 2.63–3.12 Å
Rb ×4 at 0.0000 0.2023 0.5000; neighbours 6 O at 2.78–3.45 Å
Rb ×4 at 0.0000 0.7418 0.0000; neighbours 6 O at 2.84–3.46 Å
Ho ×4 at 0.3184 0.5000 0.8528; neighbours 4 O at 2.09–2.19 Å
O ×4 at 0.4012 0.5000 0.1610; neighbours 2 Ho at 2.16–2.19 Å, 5 Rb at 2.63–3.46 Å
O ×8 at 0.1889 0.6404 0.7323; neighbours 1 Ho at 2.09 Å, 6 Rb at 2.78–3.19 Å
Volume 163.7 Å³ per formula unit, formation energy -347 kcal/mol